Crystal structures of BaCaNdNbO6 (calculated, machine-learned potential, ±6 kJ/mol)

a) C2/c, 146.2 Å³ per formula unit, relative energy 3.2 kJ/mol; a = 8.335 Å, b = 8.314 Å, c = 8.441 Å, β = 90.1 °
   Ba: 10 O at 2.66–3.13 Å
   Ca: 6 O at 2.38–3.00 Å
   Nd: 6 O at 2.29–2.36 Å
   Nb: 6 O at 1.96–2.02 Å
   O: 1 Nb at 1.96–2.02 Å, 1 Nd at 2.29–2.36 Å, 1 to 2 Ba at 2.66–3.13 Å, 0 to 2 Ca at 2.38–3.00 Å

b) F-43m, 152.7 Å³ per formula unit, relative energy 113.9 kJ/mol; a = 8.484 Å
   Ba: 12 O at 3.00 Å
   Ca: 12 O at 3.00 Å
   Nd: 6 O at 2.27 Å
   Nb: 6 O at 1.97 Å
   O: 1 Nb at 1.97 Å, 1 Nd at 2.27 Å, 2 Ca at 3.00 Å, 2 Ba at 3.00 Å

c) P222, 146.1 Å³ per formula unit, relative energy 0.0 kJ/mol; a = 8.335 Å, b = 8.354 Å, c = 8.392 Å
   Ba: 12 O at 2.63–3.56 Å
   Ca: 4 to 8 O at 2.35–3.15 Å
   Nd: 6 O at 2.28–2.34 Å
   Nb: 6 O at 1.96–2.01 Å
   O: 1 Nb at 1.96–2.01 Å, 1 Nd at 2.28–2.34 Å, 1 to 2 Ca at 2.35–3.15 Å, 1 to 3 Ba at 2.63–3.56 Å

* * *

Crystal structures of BaCaNdSbO6 (±1.5 kcal/mol)

a) C2/c, 146.1 Å³ per formula unit, energy above the lowest 0.0 kcal/mol; a = 8.342 Å, b = 8.322 Å, c = 8.419 Å, β = 90.0 °
   Ba: 10 O at 2.70–3.11 Å
   Ca: 6 O at 2.40–3.00 Å
   Nd: 6 O at 2.26–2.36 Å
   Sb: 6 O at 1.97–2.01 Å
   O: 1 Sb at 1.97–2.01 Å, 1 Nd at 2.26–2.36 Å, 0 to 2 Ca at 2.40–3.00 Å, 1 to 2 Ba at 2.70–3.11 Å
b) Pnnn, 146.2 Å³ per formula unit, energy above the lowest 0.7 kcal/mol; a = 8.330 Å, b = 8.375 Å, c = 8.385 Å
   Ba: 12 O at 2.64–3.45 Å
   Ca: 4 to 8 O at 2.40–2.90 Å
   Nd: 6 O at 2.27–2.33 Å
   Sb: 6 O at 1.97–2.00 Å
   O: 1 Sb at 1.97–2.00 Å, 1 Nd at 2.27–2.33 Å, 1 Ca at 2.40–2.90 Å, 2 Ba at 2.64–3.45 Å
c) F-43m, 150.7 Å³ per formula unit, energy above the lowest 19.5 kcal/mol; a = 8.448 Å
   Ba: 12 O at 2.99 Å
   Ca: 12 O at 2.99 Å
   Nd: 6 O at 2.26 Å
   Sb: 6 O at 1.96 Å
   O: 1 Sb at 1.96 Å, 1 Nd at 2.26 Å, 2 Ca at 2.99 Å, 2 Ba at 2.99 Å